# Relaxed crystal structure (computed, from a machine-learned potential, ±5 kJ/mol per atom)

SrCu2Sn2
Space group C2/m (No. 12), 10 atoms in the conventional cell
Cell: a = 11.135 Å, b = 4.293 Å, c = 4.821 Å, β = 108.27 °
Sr ×2 at 0.0000 0.0000 0.5000; neighbours 6 Cu at 3.18–3.32 Å, 10 Sn at 3.47–3.85 Å, 4 Sr at 4.29–4.82 Å
Cu ×4 at 0.7605 0.5000 0.3600; neighbours 2 Cu at 2.59 Å, 4 Sn at 2.61–2.66 Å, 3 Sr at 3.18–3.32 Å
Sn ×4 at 0.6439 0.0000 0.0727; neighbours 4 Cu at 2.61–2.66 Å, 3 Sn at 3.06–3.42 Å, 5 Sr at 3.47–3.85 Å
Volume 109.4 Å³ per formula unit, formation energy -199 kJ/mol